## Relaxed crystal structures (computed, ±0.05 eV/atom)

### ZrTiMn4
Space group P-3m1 (No. 164), 12 atoms in the conventional cell
Cell: a = 4.893 Å, c = 8.064 Å
Zr ×2 at 0.6667 0.3333 0.5686; neighbours 12 Mn at 2.88–2.97 Å, 1 Ti at 3.01 Å, 3 Zr at 3.03 Å
Ti ×2 at 0.3333 0.6667 0.0582; neighbours 12 Mn at 2.78–2.86 Å, 3 Ti at 2.98 Å, 1 Zr at 3.01 Å
Mn ×6 at 0.8285 0.1715 0.2423; neighbours 6 Mn at 2.38–2.54 Å, 3 Ti at 2.78–2.86 Å, 3 Zr at 2.88–2.97 Å
Mn ×1 at 0.0000 0.0000 0.5000; neighbours 6 Mn at 2.54 Å, 6 Zr at 2.88 Å
Mn ×1 at 0.0000 0.0000 0.0000; neighbours 6 Mn at 2.44 Å, 6 Ti at 2.86 Å
Volume 83.6 Å³ per formula unit, formation energy -0.214 eV/atom
Same arrangement of atoms: TaWFe4, Be4TaMo, HfTiFe4, ErThRe4

### NaVP2O8
Space group P4_2nm (No. 102), 48 atoms in the conventional cell
Cell: a = 8.106 Å, c = 9.800 Å
Na ×4 at 0.6530 0.6530 0.7549; neighbours 8 O at 2.31–2.76 Å
V ×4 at 0.5000 0.0000 0.4669; neighbours 5 O at 1.56–1.89 Å
P ×4 at 0.6253 0.3747 0.4861; neighbours 4 O at 1.47–1.59 Å
P ×4 at 0.6377 0.3623 0.9995; neighbours 4 O at 1.46–1.61 Å
O ×4 at 0.5000 0.0000 0.1263; neighbours 1 V at 1.56 Å
O ×2 at 0.5000 0.5000 0.4174; neighbours 2 P at 1.59 Å
O ×2 at 0.5000 0.5000 0.9680; neighbours 2 P at 1.61 Å, 2 Na at 2.73 Å
O ×8 at 0.5779 0.2088 0.4212; neighbours 1 P at 1.54 Å, 1 V at 1.86 Å, 1 Na at 2.76 Å
O ×8 at 0.5703 0.2143 0.9180; neighbours 1 P at 1.54 Å, 1 V at 1.89 Å, 1 Na at 2.64 Å
O ×4 at 0.6694 0.3306 0.1443; neighbours 1 P at 1.46 Å, 1 Na at 2.31 Å
O ×4 at 0.6189 0.3811 0.6364; neighbours 1 P at 1.47 Å, 2 Na at 2.51 Å
Volume 161.0 Å³ per formula unit, formation energy -2.402 eV/atom

### Sc2Co3Al9
Space group Cmcm (No. 63), 56 atoms in the conventional cell
Cell: a = 12.515 Å, b = 7.309 Å, c = 9.057 Å
Sc ×8 at 0.6613 0.8337 0.7500; neighbours 11 Al at 2.88–2.98 Å, 6 Co at 3.27–3.33 Å, 1 Sc at 4.04 Å
Al ×16 at 0.8302 0.6655 0.5735; neighbours 3 Co at 2.41–2.53 Å, 5 Al at 2.68–2.76 Å, 3 Sc at 2.91–2.93 Å
Al ×8 at 0.3893 0.4500 0.7500; neighbours 2 Co at 2.42 Å, 6 Al at 2.73–2.79 Å, 2 Sc at 2.88–2.98 Å
Al ×8 at 0.5000 0.3301 0.0496; neighbours 3 Co at 2.45–2.52 Å, 5 Al at 2.64–2.79 Å, 2 Sc at 2.97 Å
Al ×4 at 0.5000 0.1180 0.7500; neighbours 2 Co at 2.42 Å, 6 Al at 2.68–2.79 Å, 2 Sc at 2.90 Å
Co ×8 at 0.6719 0.5000 0.5000; neighbours 8 Al at 2.41–2.53 Å, 4 Sc at 3.31–3.33 Å
Co ×4 at 0.5000 0.0000 0.5000; neighbours 8 Al at 2.42–2.53 Å, 4 Sc at 3.27 Å
Volume 207.1 Å³ per formula unit, formation energy -0.559 eV/atom

### PbVOF5
Space group Pbcm (No. 57), 32 atoms in the conventional cell
Cell: a = 4.797 Å, b = 9.677 Å, c = 9.418 Å
V ×4 at 0.6021 0.0518 0.7500; neighbours 1 O at 1.57 Å, 5 F at 1.84–2.11 Å
Pb ×4 at 0.9662 0.7500 0.5000; neighbours 8 F at 2.46–2.97 Å
O ×4 at 0.3519 0.9470 0.7500; neighbours 1 V at 1.57 Å
F ×4 at 0.0573 0.8102 0.2500; neighbours 1 V at 2.11 Å, 2 Pb at 2.46 Å
F ×8 at 0.5233 0.6722 0.6128; neighbours 1 V at 1.84 Å, 2 Pb at 2.49–2.97 Å
F ×8 at 0.8143 0.9696 0.6106; neighbours 1 V at 1.84 Å, 1 Pb at 2.48 Å
Volume 109.3 Å³ per formula unit, formation energy -2.595 eV/atom

### Zn2Al2S5
Space group P-3m1 (No. 164), 9 atoms in the conventional cell
Cell: a = 3.634 Å, c = 14.983 Å
Al ×2 at 0.6667 0.3333 0.8279; neighbours 4 S at 2.15–2.31 Å
Zn ×2 at 0.6667 0.3333 0.4019; neighbours 6 S at 2.46–2.56 Å
S ×1 at 0.0000 0.0000 0.5000; neighbours 6 Zn at 2.56 Å
S ×2 at 0.6667 0.3333 0.6841; neighbours 1 Al at 2.15 Å, 3 Zn at 2.46 Å
S ×2 at 0.6667 0.3333 0.1074; neighbours 3 Al at 2.31 Å
Volume 171.3 Å³ per formula unit, formation energy -1.081 eV/atom
Same arrangement of atoms: Mg2Al2Se5

### HoIO9
Space group Pc (No. 7), 44 atoms in the conventional cell
Cell: a = 6.387 Å, b = 10.614 Å, c = 10.301 Å, β = 119.73 °
Ho ×2 at 0.2328 0.8408 0.6742; neighbours 10 O at 2.25–3.22 Å
Ho ×2 at 0.7725 0.3405 0.8100; neighbours 7 O at 2.27–2.54 Å
I ×2 at 0.9967 0.0821 0.7431; neighbours 6 O at 1.82–2.16 Å
I ×2 at 0.0049 0.5854 0.7382; neighbours 6 O at 1.82–2.14 Å
O ×2 at 0.0589 0.1745 0.9143; neighbours 1 I at 1.88 Å, 2 Ho at 2.34–2.38 Å
O ×2 at 0.9449 0.6776 0.5659; neighbours 1 I at 1.89 Å, 2 Ho at 2.31–2.36 Å
O ×2 at 0.2348 0.2024 0.7067; neighbours 1 O at 1.30 Å, 1 I at 2.16 Å
O ×2 at 0.7982 0.7314 0.7562; neighbours 1 O at 1.30 Å, 1 I at 2.10 Å
O ×2 at 0.2395 0.9713 0.8542; neighbours 1 I at 1.83 Å, 1 Ho at 2.30 Å
O ×2 at 0.7571 0.4762 0.6293; neighbours 1 I at 1.83 Å, 1 Ho at 2.32 Å
O ×2 at 0.5436 0.9595 0.6538; neighbours 1 O at 1.30 Å, 1 Ho at 2.45 Å
O ×2 at 0.4531 0.4674 0.8039; neighbours 1 O at 1.30 Å, 1 Ho at 2.42 Å
O ×2 at 0.4877 0.6861 0.5208; neighbours 1 O at 1.21 Å, 1 Ho at 3.22 Å
O ×2 at 0.3861 0.3493 0.0864; neighbours 1 O at 1.21 Å, 1 Ho at 2.59 Å
O ×2 at 0.2589 0.6920 0.8377; neighbours 1 I at 1.82 Å, 1 Ho at 2.25 Å
O ×2 at 0.7709 0.2027 0.6405; neighbours 1 I at 1.82 Å, 1 Ho at 2.27 Å
O ×2 at 0.0475 0.5012 0.9038; neighbours 1 I at 1.82 Å, 1 Ho at 2.29 Å
O ×2 at 0.9330 0.9875 0.5799; neighbours 1 I at 1.82 Å, 1 Ho at 2.28 Å
O ×2 at 0.2273 0.4546 0.7039; neighbours 1 O at 1.30 Å, 1 I at 2.14 Å
O ×2 at 0.7413 0.9784 0.7796; neighbours 1 O at 1.30 Å, 1 I at 2.15 Å, 1 Ho at 3.22 Å
O ×2 at 0.4634 0.1842 0.7983; neighbours 1 O at 1.30 Å, 1 Ho at 2.54 Å
O ×2 at 0.6460 0.6997 0.7995; neighbours 1 O at 1.30 Å, 1 Ho at 2.74 Å
Volume 151.6 Å³ per formula unit, formation energy -0.716 eV/atom